## Relaxed crystal structures (calculated, ±0.03 eV per atom)

PbSnS2
Space group R3m (No. 160), 24 atoms in the conventional cell
Cell: a = 3.842 Å, c = 51.608 Å
Sn ×3 at 0.3333 0.6667 0.1791
Sn ×3 at 0.3333 0.6667 0.3447
Pb ×3 at 0.0000 0.0000 0.2363
Pb ×3 at 0.3333 0.6667 0.0717
S ×3 at 0.6667 0.3333 0.1530
S ×3 at 0.0000 0.0000 0.3183
S ×3 at 0.6667 0.3333 0.2644
S ×3 at 0.0000 0.0000 0.0999
Volume 109.9 Å³ per formula unit, formation energy -1.31 eV per formula unit

KZnBP2O8
Space group C2/c (No. 15), 104 atoms in the conventional cell
Cell: a = 12.494 Å, b = 12.718 Å, c = 8.382 Å, β = 91.25 °
K ×4 at 0.0000 0.0330 0.2500
K ×4 at 0.0000 0.5975 0.7500
Zn ×8 at 0.8745 0.1875 0.9390
B ×8 at 0.8172 0.6100 0.0735
P ×8 at 0.1300 0.8204 0.4406
P ×8 at 0.8100 0.4182 0.9074
O ×8 at 0.1472 0.5841 0.2642
O ×8 at 0.3104 0.4110 0.5874
O ×8 at 0.7023 0.6247 0.0685
O ×8 at 0.8640 0.6681 0.5057
O ×8 at 0.1243 0.7020 0.4849
O ×8 at 0.6739 0.6626 0.7770
O ×8 at 0.0197 0.8663 0.4640
O ×8 at 0.8534 0.4749 0.4692
Volume 166.5 Å³ per formula unit, formation energy -33.17 eV per formula unit

MgCoLa4O8
Space group Cmmm (No. 65), 28 atoms in the conventional cell
Cell: a = 5.386 Å, b = 12.729 Å, c = 5.387 Å
La ×4 at 0.5000 0.3635 0.5000
La ×4 at 0.5000 0.1371 0.0000
Mg ×2 at 0.5000 0.5000 0.0000
Co ×2 at 0.0000 0.5000 0.5000
O ×8 at 0.7532 0.5000 0.2511
O ×4 at 0.5000 0.1808 0.5000
O ×4 at 0.0000 0.1748 0.0000
Volume 184.7 Å³ per formula unit, formation energy -45.57 eV per formula unit

---

### MgWF5
Space group P-1 (No. 2), 14 atoms in the conventional cell
Cell: a = 5.247 Å, b = 5.446 Å, c = 7.433 Å, α = 111.25 °, β = 95.39 °, γ = 105.78 °
Mg ×2 at 0.5252 0.2373 0.7228
W ×1 at 0.0000 0.0000 0.0000
W ×1 at 0.0000 0.5000 0.5000
F ×2 at 0.1462 0.3906 0.2401
F ×2 at 0.7137 0.6074 0.3723
F ×2 at 0.1889 0.8552 0.1697
F ×2 at 0.6600 0.7982 0.0702
F ×2 at 0.6852 0.1548 0.4642
Volume 93.0 Å³ per formula unit, formation energy -19.50 eV per formula unit

### Na8Ca2La2Si3S3O24
Space group P1 (No. 1), 126 atoms in the conventional cell
Cell: a = 9.266 Å, b = 9.273 Å, c = 22.063 Å, α = 90.18 °, β = 90.01 °, γ = 119.86 °
Na: neighbours 5 to 8 O at 2.18–3.03 Å
Ca: neighbours 6 to 8 O at 2.24–3.04 Å
La: neighbours 7 to 10 O at 2.25–2.88 Å
Si: neighbours 4 O at 1.61–1.66 Å
S: neighbours 4 O at 1.45–1.49 Å
O: neighbours 0 to 1 Si at 1.61–1.66 Å, 0 to 1 Ca at 2.24–3.04 Å, 0 to 4 Na at 2.18–3.03 Å, 0 to 1 La at 2.25–2.88 Å, 0 to 1 S at 1.45–1.49 Å
Volume 548.1 Å³ per formula unit, formation energy -110.76 eV per formula unit